Crystal structures (calculated, ±0.05 eV per atom)

### LiGeN
Space group Pnma (No. 62), 12 atoms in the conventional cell
Cell: a = 5.498 Å, b = 4.018 Å, c = 6.838 Å
Li ×4 at 0.5736 0.2500 0.9134; neighbours 3 N at 1.98–2.08 Å
Ge ×4 at 0.5425 0.2500 0.3929; neighbours 2 N at 1.86 Å, 2 Ge at 2.53 Å
N ×4 at 0.8760 0.2500 0.3437; neighbours 2 Ge at 1.86 Å, 3 Li at 1.98–2.08 Å
Volume 37.8 Å³ per formula unit, formation energy -1.00 eV per formula unit

---

### Ba2MgTbBiO6
Space group P1 (No. 1), 11 atoms in the conventional cell
Cell: a = 5.973 Å, b = 6.067 Å, c = 6.835 Å, α = 65.99 °, β = 65.85 °, γ = 61.06 °
Ba ×1 at 0.1700 0.2751 0.7300; neighbours 8 O at 2.71–3.26 Å
Ba ×1 at 0.7687 0.8431 0.1121; neighbours 7 O at 2.53–3.47 Å
Tb ×1 at 0.9689 0.9955 0.4905; neighbours 6 O at 2.18–2.44 Å
Mg ×1 at 0.5226 0.5979 0.6246; neighbours 4 O at 1.93–2.04 Å
Bi ×1 at 0.4527 0.4776 0.1326; neighbours 3 O at 2.05–2.10 Å
O ×1 at 0.3865 0.6470 0.3747; neighbours 1 Mg at 2.04 Å, 1 Bi at 2.10 Å, 1 Tb at 2.44 Å, 2 Ba at 2.72–2.91 Å
O ×1 at 0.1625 0.7871 0.7742; neighbours 1 Mg at 1.94 Å, 1 Tb at 2.26 Å, 3 Ba at 2.53–3.22 Å
O ×1 at 0.8409 0.2250 0.1527; neighbours 1 Bi at 2.10 Å, 1 Tb at 2.38 Å, 3 Ba at 2.69–3.47 Å
O ×1 at 0.2768 0.2136 0.3257; neighbours 1 Bi at 2.05 Å, 1 Tb at 2.42 Å, 2 Ba at 2.71–2.93 Å
O ×1 at 0.8015 0.7196 0.5424; neighbours 1 Mg at 1.93 Å, 1 Tb at 2.18 Å, 2 Ba at 2.74–2.79 Å
O ×1 at 0.6488 0.2183 0.7405; neighbours 1 Mg at 1.96 Å, 1 Tb at 2.26 Å, 3 Ba at 2.71–3.26 Å
Volume 190.9 Å³ per formula unit, formation energy -29.81 eV per formula unit

---

### Zn2GaH8P3N2O12
Space group P1 (No. 1), 112 atoms in the conventional cell
Cell: a = 11.534 Å, b = 11.586 Å, c = 11.623 Å, α = 109.53 °, β = 109.48 °, γ = 109.05 °
Zn: neighbours 4 O at 1.91–1.98 Å
Ga: neighbours 4 O at 1.81–1.84 Å
P: neighbours 4 O at 1.50–1.59 Å
H: neighbours 1 N at 1.02–1.04 Å
N: neighbours 4 H at 1.02–1.04 Å
O: neighbours 1 P at 1.50–1.59 Å, 0 to 1 Ga at 1.81–1.84 Å, 0 to 1 Zn at 1.91–1.98 Å
Volume 300.2 Å³ per formula unit, formation energy -48.25 eV per formula unit

---

### KrF2
Space group P4_2/mnm (No. 136), 6 atoms in the conventional cell
Cell: a = 4.529 Å, c = 5.684 Å
Kr ×2 at 0.0000 0.0000 0.0000; neighbours 2 F at 1.88 Å
F ×4 at 0.2060 0.7940 0.5000; neighbours 1 Kr at 1.88 Å
Volume 58.3 Å³ per formula unit, formation energy 0.21 eV per formula unit